## Relaxed crystal structure (calculated, ±0.03 eV per atom)

### Sr2MnTiO6
Space group P4/mmm (No. 123), 10 atoms in the conventional cell
Cell: a = 5.413 Å, c = 3.851 Å
Sr ×2 at 0.0000 0.5000 0.5000
Ti ×1 at 0.5000 0.5000 0.0000
Mn ×1 at 0.0000 0.0000 0.0000
O ×1 at 0.0000 0.0000 0.5000
O ×1 at 0.5000 0.5000 0.5000
O ×4 at 0.2465 0.7535 0.0000
Volume 112.8 Å³ per formula unit, formation energy -30.14 eV per formula unit